# Crystal structures (calculated, ±1.2 kcal/mol per atom)

Na5SiAs3
Space group P2_1/c (No. 14), 36 atoms in the conventional cell
Cell: a = 8.127 Å, b = 7.448 Å, c = 15.569 Å, β = 121.09 °
Na ×4 at 0.4419 0.5045 0.7574
Na ×4 at 0.7510 0.9679 0.5841
Na ×4 at 0.9139 0.4833 0.5880
Na ×4 at 0.8414 0.3364 0.9191
Na ×4 at 0.1653 0.1515 0.7414
Si ×4 at 0.5133 0.1407 0.0849
As ×4 at 0.2379 0.2387 0.5800
As ×4 at 0.8070 0.2654 0.7251
As ×4 at 0.5214 0.1845 0.9337
Volume 201.8 Å³ per formula unit, formation energy −108 kcal/mol

---

CrIn2S4
Space group Fd-3m (No. 227), 56 atoms in the conventional cell, origin choice 2
Cell: a = 10.650 Å
Cr ×8 at 0.1250 0.1250 0.6250
In ×16 at 0.5000 0.2500 0.7500
S ×32 at 0.7558 0.9942 0.9942
Volume 151.0 Å³ per formula unit, formation energy −108 kcal/mol
Same arrangement of atoms: ZnAl2Se4, ZnV2S4, CoIn2Se4, Na2WO4

---

KNaSnF6
Space group Pna2_1 (No. 33), 36 atoms in the conventional cell
Cell: a = 11.732 Å, b = 5.931 Å, c = 8.055 Å
K ×4 at 0.4557 0.0382 0.7564
Na ×4 at 0.6483 0.4437 0.5019
Sn ×4 at 0.6356 0.4488 0.9996
F ×4 at 0.3752 0.6506 0.2694
F ×4 at 0.7087 0.1660 0.0630
F ×4 at 0.0422 0.7812 0.9577
F ×4 at 0.3590 0.4533 0.7313
F ×4 at 0.7201 0.0988 0.4526
F ×4 at 0.5098 0.7116 0.5382
Volume 140.1 Å³ per formula unit, formation energy −614 kcal/mol